# Crystal structures (computed, ±3 kJ/mol per atom)

Sr4MgIn2Sb2O12
Space group P1 (No. 1), 21 atoms in the conventional cell
Cell: a = 5.727 Å, b = 5.891 Å, c = 9.407 Å, α = 103.01 °, β = 91.64 °, γ = 90.09 °
Sr ×1 at 0.9838 0.9249 0.3007; neighbours 7 O at 2.40–3.36 Å
Sr ×1 at 0.4860 0.4069 0.3108; neighbours 8 O at 2.49–3.28 Å
Sr ×1 at 0.9992 0.9775 0.7217; neighbours 9 O at 2.42–3.34 Å
Sr ×1 at 0.5101 0.4808 0.7235; neighbours 11 O at 2.48–3.38 Å
Mg ×1 at 0.4649 0.7501 0.0801; neighbours 4 O at 1.93–2.01 Å
In ×1 at 0.4971 0.9414 0.5094; neighbours 6 O at 2.13–2.26 Å
In ×1 at 0.0031 0.5829 0.9411; neighbours 5 O at 2.02–2.20 Å
Sb ×1 at 0.9937 0.4479 0.5104; neighbours 6 O at 1.92–2.03 Å
Sb ×1 at 0.5364 0.1352 0.9564; neighbours 4 O at 1.94–2.23 Å
O ×1 at 0.7215 0.6645 0.5487; neighbours 1 Sb at 2.01 Å, 1 In at 2.17 Å, 3 Sr at 2.50–2.72 Å
O ×1 at 0.6898 0.7804 0.9249; neighbours 1 Mg at 2.01 Å, 1 In at 2.16 Å, 1 Sb at 2.23 Å, 2 Sr at 2.48–3.05 Å
O ×1 at 0.5599 0.8197 0.2834; neighbours 1 Mg at 1.93 Å, 1 In at 2.13 Å, 3 Sr at 2.50–3.36 Å
O ×1 at 0.2692 0.2282 0.4857; neighbours 1 Sb at 2.03 Å, 1 In at 2.18 Å, 4 Sr at 2.50–3.34 Å
O ×1 at 0.3453 0.4373 0.9805; neighbours 1 Mg at 1.98 Å, 1 Sb at 2.06 Å, 1 In at 2.20 Å, 2 Sr at 2.69–3.23 Å
O ×1 at 0.9175 0.3543 0.3050; neighbours 1 Sb at 1.92 Å, 3 Sr at 2.49–3.27 Å
O ×1 at 0.4267 0.0409 0.7504; neighbours 1 Sb at 1.98 Å, 1 In at 2.26 Å, 4 Sr at 2.47–3.31 Å
O ×1 at 0.0821 0.5499 0.7191; neighbours 1 Sb at 1.97 Å, 1 In at 2.12 Å, 3 Sr at 2.49–3.30 Å
O ×1 at 0.8083 0.2815 0.8948; neighbours 1 Sb at 1.94 Å, 1 In at 2.05 Å, 2 Sr at 2.42–2.75 Å
O ×1 at 0.7892 0.1874 0.5481; neighbours 1 Sb at 2.03 Å, 1 In at 2.18 Å, 4 Sr at 2.54–3.28 Å
O ×1 at 0.1550 0.8731 0.0660; neighbours 1 Mg at 1.93 Å, 1 In at 2.02 Å, 1 Sr at 2.40 Å
O ×1 at 0.1988 0.7080 0.4785; neighbours 1 Sb at 2.01 Å, 1 In at 2.16 Å, 4 Sr at 2.61–3.38 Å
Volume 309.1 Å³ per formula unit, formation energy -4851 kJ/mol

---

Sr4MgIn2Sb2O12
Space group P1 (No. 1), 21 atoms in the conventional cell
Cell: a = 5.845 Å, b = 6.069 Å, c = 8.477 Å, α = 88.23 °, β = 87.20 °, γ = 87.47 °
Sr ×1 at 0.9771 0.0421 0.2626; neighbours 8 O at 2.43–3.10 Å
Sr ×1 at 0.4938 0.5547 0.2557; neighbours 8 O at 2.45–3.37 Å
Sr ×1 at 0.1069 0.9335 0.7804; neighbours 8 O at 2.50–3.26 Å
Sr ×1 at 0.4541 0.3935 0.7073; neighbours 7 O at 2.47–3.04 Å, 1 Sb at 3.15 Å
Mg ×1 at 0.6632 0.7428 0.8458; neighbours 4 O at 1.92–1.96 Å
In ×1 at 0.9707 0.4958 0.4949; neighbours 6 O at 2.05–2.39 Å
In ×1 at 0.5144 0.0508 0.0463; neighbours 6 O at 2.06–2.86 Å
Sb ×1 at 0.4881 0.9820 0.4890; neighbours 6 O at 1.96–2.06 Å, 1 Sr at 3.15 Å
Sb ×1 at 0.0218 0.4827 0.0232; neighbours 3 O at 2.01–2.03 Å
O ×1 at 0.2906 0.7141 0.5405; neighbours 1 Sb at 2.06 Å, 1 In at 2.39 Å, 3 Sr at 2.55–2.82 Å
O ×1 at 0.3776 0.7281 0.9657; neighbours 1 Mg at 1.92 Å, 1 In at 2.28 Å, 3 Sr at 2.54–3.04 Å
O ×1 at 0.0864 0.4594 0.2544; neighbours 1 Sb at 2.01 Å, 1 In at 2.13 Å, 2 Sr at 2.48–2.64 Å
O ×1 at 0.6722 0.2531 0.4447; neighbours 1 Sb at 2.02 Å, 1 In at 2.39 Å, 3 Sr at 2.61–2.66 Å
O ×1 at 0.7297 0.3230 0.0735; neighbours 1 Sb at 2.02 Å, 1 In at 2.14 Å, 2 Sr at 2.45–2.72 Å
O ×1 at 0.3894 0.9736 0.2717; neighbours 1 Sb at 1.96 Å, 1 In at 2.06 Å, 2 Sr at 2.43–2.59 Å
O ×1 at 0.8502 0.5369 0.7234; neighbours 1 Mg at 1.92 Å, 1 In at 2.05 Å, 2 Sr at 2.52–2.96 Å
O ×1 at 0.5631 0.9938 0.7124; neighbours 1 Mg at 1.96 Å, 1 Sb at 1.97 Å, 3 Sr at 2.48–3.26 Å, 1 In at 2.86 Å
O ×1 at 0.8229 0.8741 0.0134; neighbours 1 Mg at 1.95 Å, 1 In at 2.07 Å, 3 Sr at 2.54–3.37 Å
O ×1 at 0.7479 0.7779 0.4202; neighbours 1 Sb at 1.99 Å, 1 In at 2.20 Å, 2 Sr at 2.46–2.55 Å
O ×1 at 0.2307 0.2210 0.9594; neighbours 1 Sb at 2.03 Å, 1 In at 2.07 Å, 3 Sr at 2.50–3.10 Å
O ×1 at 0.2054 0.1858 0.5435; neighbours 1 Sb at 2.06 Å, 1 In at 2.32 Å, 3 Sr at 2.47–2.96 Å
Volume 299.9 Å³ per formula unit, formation energy -4740 kJ/mol

---

# Crystal structures (±1.2 kcal/mol per atom)

### SrMgInWO6
Space group F-43m (No. 216), 40 atoms in the conventional cell
Cell: a = 7.842 Å
Sr ×4 at 0.2500 0.2500 0.2500; neighbours 12 O at 2.77 Å
Mg ×4 at 0.0000 0.5000 0.0000; neighbours 6 O at 2.01 Å
In ×4 at 0.7500 0.7500 0.7500; neighbours 12 O at 2.77 Å
W ×4 at 0.0000 0.5000 0.5000; neighbours 6 O at 1.91 Å
O ×24 at 0.0000 0.7432 0.5000; neighbours 1 W at 1.91 Å, 1 Mg at 2.01 Å, 2 Sr at 2.77 Å, 2 In at 2.77 Å
Volume 120.6 Å³ per formula unit, formation energy -556 kcal/mol

### MgIn2V2O8
Space group P1 (No. 1), 13 atoms in the conventional cell
Cell: a = 5.067 Å, b = 5.073 Å, c = 6.120 Å, α = 82.47 °, β = 83.83 °, γ = 76.99 °
Mg ×1 at 0.5901 0.6870 0.6462; neighbours 4 O at 1.90–1.98 Å
V ×1 at 0.2443 0.9919 0.1560; neighbours 6 O at 1.82–2.09 Å
V ×1 at 0.7862 0.0168 0.8772; neighbours 6 O at 1.78–2.02 Å
In ×1 at 0.1931 0.4058 0.5917; neighbours 5 O at 2.03–2.28 Å
In ×1 at 0.7343 0.4858 0.1697; neighbours 6 O at 2.09–2.31 Å
O ×1 at 0.0263 0.2491 0.9100; neighbours 2 V at 1.92–2.09 Å, 2 In at 2.16–2.31 Å
O ×1 at 0.5037 0.7861 0.9391; neighbours 1 Mg at 1.90 Å, 2 V at 1.99–2.02 Å, 1 In at 2.16 Å
O ×1 at 0.9839 0.8049 0.1301; neighbours 2 V at 1.82–1.99 Å, 1 In at 2.24 Å
O ×1 at 0.5295 0.1782 0.1201; neighbours 2 V at 1.88–2.00 Å, 1 In at 2.13 Å
O ×1 at 0.0462 0.2489 0.3540; neighbours 1 V at 1.93 Å, 2 In at 2.03–2.09 Å
O ×1 at 0.4135 0.7063 0.3809; neighbours 1 Mg at 1.92 Å, 1 V at 1.97 Å, 2 In at 2.16–2.28 Å
O ×1 at 0.9375 0.7839 0.6815; neighbours 1 V at 1.78 Å, 1 Mg at 1.97 Å, 1 In at 2.16 Å
O ×1 at 0.5865 0.2942 0.6790; neighbours 1 V at 1.91 Å, 1 Mg at 1.98 Å, 1 In at 2.05 Å
Volume 151.5 Å³ per formula unit, formation energy -657 kcal/mol

### MgIn2V2O8
Space group P1 (No. 1), 13 atoms in the conventional cell
Cell: a = 5.116 Å, b = 5.474 Å, c = 8.275 Å, α = 77.68 °, β = 84.95 °, γ = 66.47 °
Mg ×1 at 0.2720 0.7114 0.9347; neighbours 3 O at 1.95–2.09 Å
V ×1 at 0.3897 0.3926 0.3034; neighbours 4 O at 1.65–1.78 Å
V ×1 at 0.6602 0.5314 0.6945; neighbours 4 O at 1.66–1.77 Å
In ×1 at 0.0226 0.9612 0.5005; neighbours 6 O at 2.11–2.16 Å
In ×1 at 0.0144 0.1806 0.0595; neighbours 3 O at 2.19–2.22 Å
O ×1 at 0.7847 0.7141 0.5471; neighbours 1 V at 1.66 Å, 1 In at 2.11 Å
O ×1 at 0.2446 0.4224 0.1116; neighbours 1 V at 1.76 Å, 1 Mg at 1.95 Å, 1 In at 2.21 Å
O ×1 at 0.2683 0.2094 0.4511; neighbours 1 V at 1.65 Å, 1 In at 2.15 Å
O ×1 at 0.7140 0.5492 0.8983; neighbours 1 V at 1.76 Å, 1 Mg at 2.09 Å, 1 In at 2.22 Å
O ×1 at 0.7807 0.2050 0.6725; neighbours 1 V at 1.69 Å, 1 In at 2.13 Å
O ×1 at 0.2977 0.7107 0.3364; neighbours 1 V at 1.69 Å, 1 In at 2.15 Å
O ×1 at 0.7673 0.2261 0.2895; neighbours 1 V at 1.78 Å, 2 In at 2.16–2.19 Å
O ×1 at 0.2836 0.6857 0.7008; neighbours 1 V at 1.77 Å, 1 Mg at 1.96 Å, 1 In at 2.13 Å
Volume 207.6 Å³ per formula unit, formation energy -645 kcal/mol

### MgIn6WO12
Space group P-1 (No. 2), 20 atoms in the conventional cell
Cell: a = 6.262 Å, b = 6.278 Å, c = 6.301 Å, α = 92.27 °, β = 91.90 °, γ = 91.76 °
Mg ×1 at 0.5000 0.5000 0.5000; neighbours 6 O at 2.04–2.07 Å
In ×2 at 0.2592 0.0751 0.5554; neighbours 6 O at 2.11–2.30 Å
In ×2 at 0.5570 0.2612 0.0743; neighbours 6 O at 2.11–2.32 Å
In ×2 at 0.0749 0.5579 0.2621; neighbours 6 O at 2.11–2.29 Å
W ×1 at 0.0000 0.0000 0.0000; neighbours 6 O at 2.02–2.06 Å
O ×2 at 0.5972 0.4529 0.8105; neighbours 1 Mg at 2.07 Å, 3 In at 2.11–2.18 Å
O ×2 at 0.8088 0.5968 0.4564; neighbours 1 Mg at 2.04 Å, 3 In at 2.11–2.17 Å
O ×2 at 0.4558 0.8121 0.6027; neighbours 1 Mg at 2.07 Å, 3 In at 2.11–2.19 Å
O ×2 at 0.0701 0.9151 0.3067; neighbours 1 W at 2.06 Å, 3 In at 2.13–2.27 Å
O ×2 at 0.0767 0.6958 0.9311; neighbours 1 W at 2.02 Å, 3 In at 2.14–2.30 Å
O ×2 at 0.6988 0.9247 0.0803; neighbours 1 W at 2.02 Å, 3 In at 2.14–2.32 Å
Volume 247.3 Å³ per formula unit, formation energy -913 kcal/mol

### Mg2InPb
Space group I-4m2 (No. 119), 8 atoms in the conventional cell
Cell: a = 4.401 Å, c = 9.883 Å
Mg ×2 at 0.0000 0.0000 0.0000; neighbours 4 In at 3.11 Å, 4 Mg at 3.31 Å, 4 Pb at 3.31 Å
Mg ×2 at 0.0000 0.5000 0.2500; neighbours 4 Pb at 3.11 Å, 4 In at 3.31 Å, 4 Mg at 3.31 Å
In ×2 at 0.5000 0.5000 0.0000; neighbours 8 Mg at 3.11–3.31 Å, 4 Pb at 3.31 Å
Pb ×2 at 0.5000 0.0000 0.2500; neighbours 8 Mg at 3.11–3.31 Å, 4 In at 3.31 Å
Volume 95.7 Å³ per formula unit, formation energy -7 kcal/mol

### Mg2PdIn
Space group I4/mmm (No. 139), 8 atoms in the conventional cell
Cell: a = 4.690 Å, c = 6.588 Å
Mg ×4 at 0.5000 0.0000 0.2500; neighbours 4 Pd at 2.87 Å, 4 In at 2.87 Å, 6 Mg at 3.29–3.32 Å
In ×2 at 0.5000 0.5000 0.5000; neighbours 8 Mg at 2.87 Å, 6 Pd at 3.29–3.32 Å
Pd ×2 at 0.5000 0.5000 0.0000; neighbours 8 Mg at 2.87 Å, 6 In at 3.29–3.32 Å
Volume 72.4 Å³ per formula unit, formation energy -35 kcal/mol

### MgPr2In
Space group Fm-3m (No. 225), 16 atoms in the conventional cell
Cell: a = 7.686 Å
Pr ×8 at 0.7500 0.2500 0.2500; neighbours 4 In at 3.33 Å, 4 Mg at 3.33 Å, 6 Pr at 3.84 Å
Mg ×4 at 0.5000 0.0000 0.0000; neighbours 8 Pr at 3.33 Å
In ×4 at 0.0000 0.0000 0.0000; neighbours 8 Pr at 3.33 Å
Volume 113.5 Å³ per formula unit, formation energy -38 kcal/mol

### MgIn2S4
Space group P-1 (No. 2), 28 atoms in the conventional cell
Cell: a = 6.741 Å, b = 7.780 Å, c = 12.661 Å, α = 81.11 °, β = 84.94 °, γ = 89.97 °
Mg ×2 at 0.1329 0.1995 0.6992; neighbours 4 S at 2.40–2.44 Å
Mg ×2 at 0.2494 0.3744 0.9988; neighbours 6 S at 2.58–2.61 Å
In ×2 at 0.1397 0.6999 0.7003; neighbours 4 S at 2.42–2.49 Å
In ×2 at 0.2399 0.8752 0.0002; neighbours 6 S at 2.58–2.65 Å
In ×2 at 0.3693 0.5553 0.2982; neighbours 4 S at 2.42–2.49 Å
In ×2 at 0.3698 0.0461 0.3018; neighbours 4 S at 2.44–2.48 Å
S ×2 at 0.0991 0.6478 0.8944; neighbours 2 In at 2.42–2.60 Å, 2 Mg at 2.58–2.60 Å
S ×2 at 0.1047 0.1533 0.8922; neighbours 2 Mg at 2.40–2.59 Å, 2 In at 2.58 Å
S ×2 at 0.1841 0.7800 0.3798; neighbours 1 Mg at 2.43 Å, 2 In at 2.45 Å
S ×2 at 0.1863 0.2815 0.3788; neighbours 3 In at 2.48 Å
S ×2 at 0.3108 0.9722 0.6194; neighbours 1 Mg at 2.43 Å, 2 In at 2.45 Å
S ×2 at 0.3125 0.4673 0.6209; neighbours 1 Mg at 2.44 Å, 2 In at 2.45 Å
S ×2 at 0.4016 0.1002 0.1060; neighbours 3 In at 2.44–2.65 Å, 1 Mg at 2.61 Å
S ×2 at 0.3984 0.5985 0.1038; neighbours 2 In at 2.42–2.62 Å, 2 Mg at 2.60 Å
Volume 163.4 Å³ per formula unit, formation energy -167 kcal/mol